Relaxed crystal structure (computed, ±0.7 kcal/mol per atom)

NO
Space group Pnma (No. 62), 8 atoms in the conventional cell
Cell: a = 6.192 Å, b = 5.615 Å, c = 4.360 Å
N ×4 at 0.8480 0.7500 0.5946
O ×4 at 0.9366 0.7500 0.3628
Volume 37.9 Å³ per formula unit, formation energy 21 kcal/mol

Relaxed crystal structures

### NO2
Space group Im-3 (No. 204), 36 atoms in the conventional cell
Cell: a = 7.621 Å
N ×12 at 0.3864 0.0000 0.0000; neighbours 2 O at 1.19 Å
O ×24 at 0.8260 0.6437 0.5000; neighbours 1 N at 1.19 Å
Volume 36.9 Å³ per formula unit, formation energy -7 kcal/mol

### ZnOs2N4O8
Space group P1 (No. 1), 15 atoms in the conventional cell
Cell: a = 5.642 Å, b = 5.888 Å, c = 8.287 Å, α = 77.77 °, β = 74.19 °, γ = 62.85 °
Zn ×1 at 0.7302 0.5551 0.2398; neighbours 3 O at 1.91–2.28 Å, 1 N at 1.98 Å
Os ×1 at 0.5002 0.2946 0.6623; neighbours 4 O at 1.70–1.72 Å
Os ×1 at 0.0389 0.9235 0.1120; neighbours 4 O at 1.70–1.81 Å, 1 N at 2.23 Å
N ×1 at 0.3547 0.8280 0.2594; neighbours 2 N at 1.53 Å, 1 Zn at 1.98 Å, 1 Os at 2.23 Å
N ×1 at 0.3423 0.0572 0.3261; neighbours 2 N at 1.20–1.53 Å
N ×1 at 0.2464 0.9315 0.4320; neighbours 2 N at 1.20–1.53 Å
N ×1 at 0.8257 0.5197 0.9045
O ×1 at 0.0374 0.6270 0.2282; neighbours 1 Os at 1.81 Å, 1 Zn at 1.94 Å
O ×1 at 0.8578 0.1946 0.2324; neighbours 1 Os at 1.79 Å, 1 Zn at 1.91 Å
O ×1 at 0.2936 0.9056 0.9409; neighbours 1 Os at 1.70 Å
O ×1 at 0.7715 0.9774 0.0176; neighbours 1 Os at 1.76 Å
O ×1 at 0.6632 0.4676 0.5256; neighbours 1 Os at 1.72 Å, 1 Zn at 2.28 Å
O ×1 at 0.7177 0.9786 0.6685; neighbours 1 Os at 1.70 Å
O ×1 at 0.2210 0.3414 0.5947; neighbours 1 Os at 1.70 Å
O ×1 at 0.3993 0.3982 0.8561; neighbours 1 Os at 1.70 Å
Volume 234.4 Å³ per formula unit, formation energy 18 kcal/mol

### PNO3
Space group P-1 (No. 2), 40 atoms in the conventional cell
Cell: a = 8.074 Å, b = 8.424 Å, c = 9.435 Å, α = 90.30 °, β = 92.61 °, γ = 90.05 °
P ×2 at 0.5394 0.3101 0.3057; neighbours 4 O at 1.43–1.63 Å, 1 P at 2.34 Å
P ×2 at 0.6365 0.1828 0.1042; neighbours 4 O at 1.44–1.62 Å, 1 P at 2.34 Å
P ×2 at 0.8633 0.6820 0.8958; neighbours 4 O at 1.44–1.62 Å, 1 P at 2.34 Å
P ×2 at 0.9609 0.8069 0.6944; neighbours 4 O at 1.43–1.63 Å, 1 P at 2.34 Å
N ×2 at 0.1738 0.7047 0.2822; neighbours 1 N at 1.10 Å
N ×2 at 0.1412 0.8291 0.3016; neighbours 1 N at 1.10 Å
N ×2 at 0.3595 0.3260 0.6989; neighbours 1 N at 1.10 Å
N ×2 at 0.3268 0.2016 0.7174; neighbours 1 N at 1.10 Å
O ×2 at 0.5974 0.3252 0.4511; neighbours 1 P at 1.43 Å
O ×2 at 0.8146 0.1002 0.1300; neighbours 1 O at 1.47 Å, 1 P at 1.61 Å
O ×2 at 0.6851 0.5992 0.8698; neighbours 1 O at 1.47 Å, 1 P at 1.61 Å
O ×2 at 0.9032 0.8204 0.5488; neighbours 1 P at 1.43 Å
O ×2 at 0.5215 0.1356 0.2321; neighbours 2 P at 1.61–1.63 Å
O ×2 at 0.6523 0.3580 0.1752; neighbours 2 P at 1.62 Å
O ×2 at 0.8479 0.8563 0.8247; neighbours 2 P at 1.62 Å
O ×2 at 0.9783 0.6332 0.7679; neighbours 2 P at 1.61–1.63 Å
O ×2 at 0.3636 0.3970 0.2818; neighbours 1 O at 1.47 Å, 1 P at 1.61 Å
O ×2 at 0.5817 0.1626 0.9581; neighbours 1 P at 1.44 Å
O ×2 at 0.9179 0.6635 0.0419; neighbours 1 P at 1.44 Å
O ×2 at 0.1368 0.8942 0.7184; neighbours 1 O at 1.47 Å, 1 P at 1.61 Å
Volume 80.1 Å³ per formula unit, formation energy -156 kcal/mol

### P2N6O
Space group P2_1/c (No. 14), 72 atoms in the conventional cell
Cell: a = 15.529 Å, b = 7.236 Å, c = 9.726 Å, β = 104.19 °
P ×4 at 0.3008 0.3628 0.4880; neighbours 3 N at 1.53–1.66 Å, 1 O at 1.56 Å
P ×4 at 0.8720 0.9691 0.9969; neighbours 2 N at 1.52–1.54 Å, 1 O at 1.60 Å
P ×4 at 0.2724 0.7185 0.5948; neighbours 2 N at 1.50 Å, 1 O at 1.63 Å
P ×4 at 0.3603 0.0696 0.7141; neighbours 3 N at 1.57–1.68 Å, 1 O at 1.68 Å
N ×4 at 0.1498 0.9180 0.3601; neighbours 1 N at 1.10 Å
N ×4 at 0.9195 0.9464 0.3830; neighbours 1 N at 1.10 Å
N ×4 at 0.3501 0.2268 0.6002; neighbours 2 P at 1.53–1.57 Å
N ×4 at 0.2816 0.9068 0.6618; neighbours 2 P at 1.50–1.68 Å
N ×4 at 0.1042 0.0261 0.3068; neighbours 1 N at 1.10 Å
N ×4 at 0.0847 0.5553 0.1969; neighbours 1 N at 1.10 Å
N ×4 at 0.9726 0.9374 0.0229; neighbours 1 N at 1.39 Å, 1 P at 1.54 Å
N ×4 at 0.4367 0.8835 0.4194; neighbours 1 N at 1.10 Å
N ×4 at 0.4528 0.9745 0.7698; neighbours 1 P at 1.57 Å
N ×4 at 0.1917 0.3369 0.4581; neighbours 2 P at 1.52–1.66 Å
N ×4 at 0.3252 0.5807 0.5309; neighbours 2 P at 1.52–1.65 Å
N ×4 at 0.3695 0.9222 0.3601; neighbours 1 N at 1.10 Å
O ×4 at 0.1706 0.6537 0.5823; neighbours 2 P at 1.60–1.63 Å
O ×4 at 0.3163 0.3311 0.3376; neighbours 2 P at 1.56–1.68 Å
Volume 132.5 Å³ per formula unit, formation energy -4 kcal/mol

### P3N6O7
Space group P2_1 (No. 4), 32 atoms in the conventional cell
Cell: a = 5.532 Å, b = 10.517 Å, c = 7.594 Å, β = 104.59 °
P ×2 at 0.8777 0.2144 0.7992; neighbours 1 O at 1.45 Å, 2 N at 1.53–1.63 Å
P ×2 at 0.0366 0.3121 0.1844; neighbours 2 O at 1.47–1.50 Å, 2 N at 1.65–1.76 Å
P ×2 at 0.3774 0.1806 0.9986; neighbours 2 O at 1.46–1.63 Å, 2 N at 1.62–1.66 Å
N ×2 at 0.8172 0.2611 0.9877; neighbours 1 O at 1.41 Å, 2 P at 1.63–1.76 Å
N ×2 at 0.2864 0.2278 0.1805; neighbours 2 P at 1.65 Å
N ×2 at 0.1563 0.1962 0.8139; neighbours 2 P at 1.53–1.62 Å
N ×2 at 0.3487 0.4483 0.6152; neighbours 1 O at 1.18 Å
N ×2 at 0.4167 0.9437 0.7258; neighbours 1 O at 1.07 Å
N ×2 at 0.0222 0.9680 0.2820; neighbours 1 O at 1.20 Å
O ×2 at 0.3656 0.0093 0.6149; neighbours 1 N at 1.07 Å
O ×2 at 0.6669 0.1966 0.6441; neighbours 1 P at 1.45 Å
O ×2 at 0.1264 0.4433 0.1564; neighbours 1 P at 1.50 Å
O ×2 at 0.9172 0.2878 0.3339; neighbours 1 P at 1.47 Å
O ×2 at 0.4974 0.0556 0.0187; neighbours 1 P at 1.46 Å
O ×2 at 0.5668 0.2945 0.9750; neighbours 1 N at 1.41 Å, 1 P at 1.63 Å
O ×2 at 0.1634 0.4592 0.6642; neighbours 2 N at 1.18–1.20 Å
Volume 213.8 Å³ per formula unit, formation energy -76 kcal/mol

### P2N2O5
Space group P1 (No. 1), 36 atoms in the conventional cell
Cell: a = 4.825 Å, b = 9.016 Å, c = 11.935 Å, α = 90.28 °, β = 99.38 °, γ = 90.03 °
P ×1 at 0.8832 0.3584 0.8650; neighbours 2 N at 1.51–1.71 Å, 2 O at 1.54–1.57 Å
P ×1 at 0.3689 0.6769 0.0224; neighbours 2 O at 1.45–1.48 Å, 2 N at 1.61–1.93 Å
P ×1 at 0.6316 0.1736 0.4777; neighbours 2 O at 1.45–1.48 Å, 2 N at 1.61–1.93 Å
P ×1 at 0.1164 0.8570 0.6351; neighbours 2 N at 1.51–1.71 Å, 2 O at 1.54–1.57 Å
P ×1 at 0.9322 0.6693 0.8010; neighbours 2 O at 1.45–1.67 Å, 2 N at 1.59–1.63 Å
P ×1 at 0.4797 0.3257 0.0292; neighbours 2 O at 1.43–1.57 Å, 2 N at 1.66–1.68 Å
P ×1 at 0.5197 0.8224 0.4708; neighbours 2 O at 1.43–1.57 Å, 2 N at 1.66–1.68 Å
P ×1 at 0.0678 0.1686 0.6991; neighbours 2 O at 1.45–1.67 Å, 2 N at 1.59–1.63 Å
N ×1 at 0.1341 0.3499 0.9838; neighbours 1 N at 1.42 Å, 2 P at 1.68–1.71 Å
N ×1 at 0.1838 0.7201 0.9022; neighbours 2 P at 1.61–1.63 Å
N ×1 at 0.8163 0.2182 0.5979; neighbours 2 P at 1.61–1.63 Å
N ×1 at 0.8655 0.8469 0.5163; neighbours 1 N at 1.42 Å, 2 P at 1.68–1.71 Å
N ×1 at 0.9091 0.4930 0.7924; neighbours 2 P at 1.51–1.59 Å
N ×1 at 0.2784 0.4715 0.0432; neighbours 1 N at 1.42 Å, 2 P at 1.66–1.93 Å
N ×1 at 0.7219 0.9678 0.4568; neighbours 1 N at 1.42 Å, 2 P at 1.66–1.93 Å
N ×1 at 0.0906 0.9925 0.7076; neighbours 2 P at 1.51–1.59 Å
O ×1 at 0.9117 0.2048 0.8112; neighbours 2 P at 1.54–1.67 Å
O ×1 at 0.6581 0.6337 0.0110; neighbours 1 P at 1.48 Å
O ×1 at 0.3422 0.1304 0.4888; neighbours 1 P at 1.48 Å
O ×1 at 0.0882 0.7040 0.6889; neighbours 2 P at 1.54–1.67 Å
O ×1 at 0.6042 0.3455 0.9167; neighbours 2 P at 1.57 Å
O ×1 at 0.2784 0.7600 0.1146; neighbours 1 P at 1.45 Å
O ×1 at 0.7227 0.2557 0.3856; neighbours 1 P at 1.45 Å
O ×1 at 0.3955 0.8436 0.5833; neighbours 2 P at 1.57 Å
O ×1 at 0.6786 0.7584 0.7902; neighbours 1 P at 1.45 Å
O ×1 at 0.6218 0.2304 0.1159; neighbours 1 P at 1.43 Å
O ×1 at 0.3770 0.7262 0.3841; neighbours 1 P at 1.43 Å
O ×1 at 0.3215 0.2579 0.7099; neighbours 1 P at 1.45 Å
O ×1 at 0.8134 0.9788 0.9831; neighbours 1 O at 1.21 Å
O ×1 at 0.1620 0.0636 0.2221; neighbours 1 O at 1.21 Å
O ×1 at 0.8352 0.5575 0.2773; neighbours 1 O at 1.21 Å
O ×1 at 0.1866 0.4758 0.5165; neighbours 1 O at 1.21 Å
O ×1 at 0.4276 0.4977 0.5590; neighbours 1 O at 1.21 Å
O ×1 at 0.0159 0.4807 0.2486; neighbours 1 O at 1.21 Å
O ×1 at 0.9878 0.9836 0.2519; neighbours 1 O at 1.21 Å
O ×1 at 0.5722 0.9999 0.9408; neighbours 1 O at 1.21 Å
Volume 128.1 Å³ per formula unit, formation energy -135 kcal/mol

### PNO3
Space group P1 (No. 1), 40 atoms in the conventional cell
Cell: a = 4.509 Å, b = 7.051 Å, c = 17.687 Å, α = 89.31 °, β = 88.48 °, γ = 87.16 °
P ×1 at 0.2656 0.8553 0.0782; neighbours 4 O at 1.43–1.59 Å
P ×1 at 0.7060 0.1475 0.9210; neighbours 4 O at 1.43–1.59 Å
P ×1 at 0.2036 0.6495 0.5789; neighbours 4 O at 1.43–1.59 Å
P ×1 at 0.7952 0.3608 0.4233; neighbours 4 O at 1.43–1.59 Å
P ×1 at 0.7736 0.7516 0.9802; neighbours 4 O at 1.44–1.59 Å
P ×1 at 0.2833 0.2549 0.5214; neighbours 4 O at 1.44–1.58 Å
P ×1 at 0.1975 0.2511 0.0188; neighbours 4 O at 1.44–1.59 Å
P ×1 at 0.7158 0.7553 0.4807; neighbours 4 O at 1.44–1.58 Å
N ×1 at 0.2459 0.6193 0.8129; neighbours 1 N at 1.12 Å, 1 O at 1.19 Å
N ×1 at 0.7084 0.4382 0.1830; neighbours 1 N at 1.18 Å, 1 O at 1.54 Å
N ×1 at 0.2854 0.8878 0.3103; neighbours 1 N at 1.12 Å, 1 O at 1.19 Å
N ×1 at 0.7228 0.1078 0.6906; neighbours 1 N at 1.12 Å, 1 O at 1.19 Å
N ×1 at 0.9444 0.3854 0.2045; neighbours 1 N at 1.18 Å, 1 O at 1.54 Å
N ×1 at 0.7463 0.9604 0.7152; neighbours 1 N at 1.12 Å
N ×1 at 0.2851 0.4709 0.7911; neighbours 1 N at 1.12 Å
N ×1 at 0.2397 0.0378 0.2902; neighbours 1 N at 1.12 Å
O ×1 at 0.7896 0.2311 0.1620; neighbours 2 N at 1.54 Å
O ×1 at 0.2044 0.7765 0.8362; neighbours 1 N at 1.19 Å
O ×1 at 0.6984 0.2640 0.6643; neighbours 1 N at 1.19 Å
O ×1 at 0.3338 0.7284 0.3317; neighbours 1 N at 1.19 Å
O ×1 at 0.1432 0.8002 0.1503; neighbours 1 P at 1.43 Å
O ×1 at 0.8289 0.2029 0.8492; neighbours 1 P at 1.43 Å
O ×1 at 0.3123 0.7026 0.6505; neighbours 1 P at 1.43 Å
O ×1 at 0.6845 0.3091 0.3518; neighbours 1 P at 1.43 Å
O ×1 at 0.5864 0.7699 0.0572; neighbours 2 P at 1.58 Å
O ×1 at 0.7620 0.5732 0.9422; neighbours 1 P at 1.44 Å
O ×1 at 0.2643 0.0750 0.5599; neighbours 1 P at 1.44 Å
O ×1 at 0.1118 0.2747 0.4445; neighbours 2 P at 1.58 Å
O ×1 at 0.3842 0.2308 0.9419; neighbours 2 P at 1.57 Å
O ×1 at 0.2122 0.4313 0.0552; neighbours 1 P at 1.44 Å
O ×1 at 0.7351 0.9347 0.4418; neighbours 1 P at 1.44 Å
O ×1 at 0.8868 0.7357 0.5577; neighbours 2 P at 1.58 Å
O ×1 at 0.0891 0.8118 0.0045; neighbours 2 P at 1.58 Å
O ×1 at 0.6592 0.9269 0.9317; neighbours 2 P at 1.57–1.59 Å
O ×1 at 0.1579 0.4296 0.5690; neighbours 2 P at 1.57 Å
O ×1 at 0.6043 0.3156 0.4976; neighbours 2 P at 1.58 Å
O ×1 at 0.8819 0.1904 0.9951; neighbours 2 P at 1.58 Å
O ×1 at 0.3140 0.0758 0.0677; neighbours 2 P at 1.58 Å
O ×1 at 0.8426 0.5809 0.4333; neighbours 2 P at 1.57–1.59 Å
O ×1 at 0.3945 0.6952 0.5046; neighbours 2 P at 1.58–1.59 Å
Volume 70.2 Å³ per formula unit, formation energy -163 kcal/mol

### P4N6O
Space group Pc (No. 7), 66 atoms in the conventional cell
Cell: a = 15.214 Å, b = 6.025 Å, c = 9.616 Å, β = 107.81 °
P ×2 at 0.8964 0.2365 0.6034; neighbours 4 N at 1.55–1.70 Å, 1 P at 2.52 Å
P ×2 at 0.5617 0.2552 0.9368; neighbours 4 N at 1.55–1.70 Å, 1 P at 2.54 Å
P ×2 at 0.4374 0.2511 0.0633; neighbours 4 N at 1.56–1.70 Å, 1 P at 2.54 Å
P ×2 at 0.2289 0.2446 0.2761; neighbours 4 N at 1.55–1.70 Å, 1 P at 2.49 Å
P ×2 at 0.1053 0.2483 0.3964; neighbours 3 N at 1.52–1.68 Å, 1 O at 1.57 Å, 1 P at 2.49 Å
P ×2 at 0.9545 0.4503 0.9057; neighbours 3 N at 1.53–1.67 Å, 1 O at 1.64 Å
P ×2 at 0.6240 0.4452 0.2412; neighbours 3 N at 1.56–1.65 Å, 1 O at 1.58 Å
P ×2 at 0.2840 0.4580 0.5767; neighbours 3 N at 1.55–1.66 Å, 1 O at 1.58 Å
P ×2 at 0.7721 0.7401 0.2263; neighbours 4 N at 1.56–1.70 Å, 1 P at 2.52 Å
P ×2 at 0.7162 0.9635 0.9250; neighbours 3 N at 1.56–1.65 Å, 1 O at 1.58 Å
P ×2 at 0.3755 0.9510 0.2611; neighbours 3 N at 1.56–1.65 Å, 1 O at 1.58 Å
P ×2 at 0.0435 0.9465 0.5937; neighbours 4 N at 1.56–1.69 Å
N ×2 at 0.0129 0.2626 0.9951; neighbours 2 P at 1.53–1.56 Å
N ×2 at 0.8783 0.3698 0.7483; neighbours 3 P at 1.67–1.70 Å
N ×2 at 0.5473 0.3361 0.0972; neighbours 3 P at 1.65–1.69 Å
N ×2 at 0.2090 0.3677 0.4225; neighbours 3 P at 1.66–1.70 Å
N ×2 at 0.8988 0.3880 0.4733; neighbours 2 P at 1.56 Å
N ×2 at 0.6872 0.4173 0.6725; neighbours 2 P at 1.56 Å
N ×2 at 0.5680 0.4551 0.8375; neighbours 2 P at 1.56 Å
N ×2 at 0.3687 0.4502 0.0368; neighbours 2 P at 1.55 Å
N ×2 at 0.2230 0.3980 0.1444; neighbours 2 P at 1.55 Å
N ×2 at 0.7873 0.8589 0.0766; neighbours 3 P at 1.65–1.70 Å
N ×2 at 0.4510 0.8316 0.4019; neighbours 3 P at 1.65–1.70 Å
N ×2 at 0.1233 0.8665 0.7505; neighbours 3 P at 1.66–1.69 Å
N ×2 at 0.9698 0.9479 0.1591; neighbours 2 P at 1.55–1.58 Å
N ×2 at 0.7801 0.8929 0.3608; neighbours 2 P at 1.56 Å
N ×2 at 0.6309 0.9418 0.4624; neighbours 2 P at 1.55 Å
N ×2 at 0.4311 0.9439 0.6662; neighbours 2 P at 1.56 Å
N ×2 at 0.3129 0.9147 0.8337; neighbours 2 P at 1.56 Å
N ×2 at 0.1007 0.8823 0.0292; neighbours 2 P at 1.52–1.59 Å
O ×2 at 0.6853 0.2432 0.3199; neighbours 2 P at 1.58 Å
O ×2 at 0.3115 0.2420 0.6733; neighbours 2 P at 1.58 Å
O ×2 at 0.0235 0.4155 0.3332; neighbours 2 P at 1.57–1.64 Å
Volume 139.9 Å³ per formula unit, formation energy -144 kcal/mol